Relaxed crystal structures (calculated, ±1.2 kcal/mol per atom)

### TbInGe2O7
Space group C2 (No. 5), 22 atoms in the conventional cell
Cell: a = 6.894 Å, b = 8.862 Å, c = 4.865 Å, β = 100.81 °
Tb ×2 at 0.5000 0.2100 0.5000
In ×2 at 0.5000 0.8156 0.5000
Ge ×4 at 0.2273 0.9997 0.9163
O ×4 at 0.3939 0.0095 0.2300
O ×4 at 0.2619 0.8423 0.7142
O ×4 at 0.7810 0.1641 0.2811
O ×2 at 0.5000 0.4432 0.0000
Volume 146.0 Å³ per formula unit, formation energy -623 kcal/mol

---

### In4GeS4
Space group Pa-3 (No. 205), 72 atoms in the conventional cell
Cell: a = 12.119 Å
In ×24 at 0.7740 0.9661 0.0609
In ×8 at 0.2244 0.2756 0.7244
Ge ×8 at 0.1007 0.1007 0.1007
S ×24 at 0.3280 0.9261 0.2430
S ×8 at 0.4249 0.0751 0.9249
Volume 222.5 Å³ per formula unit, formation energy -127 kcal/mol

---

### InGe2SbTe5
Space group P3m1 (No. 156), 9 atoms in the conventional cell
Cell: a = 4.165 Å, c = 17.248 Å
In ×1 at 0.0000 0.0000 0.1156
Ge ×1 at 0.6667 0.3333 0.3347
Ge ×1 at 0.6667 0.3333 0.6638
Sb ×1 at 0.3333 0.6667 0.8883
Te ×1 at 0.0000 0.0000 0.4176
Te ×1 at 0.3333 0.6667 0.5813
Te ×1 at 0.6667 0.3333 0.0050
Te ×1 at 0.0000 0.0000 0.7865
Te ×1 at 0.3333 0.6667 0.2071
Volume 259.2 Å³ per formula unit, formation energy -30 kcal/mol

---

### In4GeSb2Te
Space group I-42m (No. 121), 16 atoms in the conventional cell
Cell: a = 6.393 Å, c = 12.796 Å
In ×8 at 0.7289 0.7289 0.1227
Ge ×2 at 0.5000 0.5000 0.0000
Sb ×4 at 0.0000 0.5000 0.7500
Te ×2 at 0.0000 0.0000 0.0000
Volume 261.5 Å³ per formula unit, formation energy -34 kcal/mol

---

### Sm2InGe2
Space group P4/mbm (No. 127), 10 atoms in the conventional cell
Cell: a = 7.338 Å, c = 4.289 Å
Sm ×4 at 0.6779 0.1779 0.5000
In ×2 at 0.0000 0.0000 0.0000
Ge ×4 at 0.8788 0.3788 0.0000
Volume 115.5 Å³ per formula unit, formation energy -99 kcal/mol

---

### Tb11In6Ge4
Space group I4/mmm (No. 139), 84 atoms in the conventional cell
Cell: a = 11.465 Å, c = 16.139 Å
Tb ×16 at 0.7497 0.5000 0.1861
Tb ×16 at 0.8467 0.5000 0.3987
Tb ×8 at 0.8322 0.8322 0.5000
Tb ×4 at 0.5000 0.5000 0.3315
In ×16 at 0.7064 0.7064 0.3292
In ×8 at 0.6281 0.6281 0.5000
Ge ×8 at 0.0000 0.6532 0.5000
Ge ×4 at 0.0000 0.0000 0.6199
Ge ×4 at 0.0000 0.5000 0.2500
Volume 530.3 Å³ per formula unit, formation energy -383 kcal/mol

---

### InGeTe2
Space group R-3m (No. 166), 12 atoms in the conventional cell
Cell: a = 4.258 Å, c = 20.907 Å
In ×3 at 0.3333 0.6667 0.1667
Ge ×3 at 0.0000 0.0000 0.0000
Te ×6 at 0.0000 0.0000 0.2542
Volume 109.4 Å³ per formula unit, formation energy -17 kcal/mol

---

### Y2InGe2
Space group P4/mbm (No. 127), 10 atoms in the conventional cell
Cell: a = 7.284 Å, c = 4.182 Å
Y ×4 at 0.1782 0.6782 0.5000
In ×2 at 0.0000 0.0000 0.0000
Ge ×4 at 0.6222 0.1222 0.0000
Volume 110.9 Å³ per formula unit, formation energy -94 kcal/mol